## Relaxed crystal structures (computed, ±0.05 eV per atom)

### K2UW2O10
Space group P2_1/c (No. 14), 60 atoms in the conventional cell
Cell: a = 7.602 Å, b = 8.579 Å, c = 13.836 Å, β = 90.48 °
K ×4 at 0.2504 0.1520 0.8075
K ×4 at 0.7499 0.1754 0.7828
U ×4 at 0.7506 0.5254 0.9963
W ×4 at 0.5186 0.8536 0.9277
W ×4 at 0.9859 0.1450 0.0732
O ×4 at 0.4718 0.6511 0.9841
O ×4 at 0.9718 0.3491 0.0125
O ×4 at 0.2540 0.8675 0.9172
O ×4 at 0.5331 0.0664 0.9223
O ×4 at 0.0366 0.9355 0.0780
O ×4 at 0.7529 0.8102 0.9668
O ×4 at 0.5340 0.8104 0.8057
O ×4 at 0.0324 0.1958 0.1923
O ×4 at 0.7518 0.5524 0.1258
O ×4 at 0.7484 0.4913 0.8671
Volume 225.6 Å³ per formula unit, formation energy -39.19 eV per formula unit

---

### MgSi
Space group P-1 (No. 2), 12 atoms in the conventional cell
Cell: a = 4.728 Å, b = 5.279 Å, c = 9.958 Å, α = 78.54 °, β = 77.37 °, γ = 73.47 °
Mg ×2 at 0.6812 0.2239 0.6396
Mg ×2 at 0.8502 0.3238 0.9360
Mg ×2 at 0.7394 0.1527 0.2546
Si ×2 at 0.2494 0.2329 0.4602
Si ×2 at 0.6634 0.8721 0.9100
Si ×2 at 0.1037 0.4410 0.6671
Volume 38.3 Å³ per formula unit, formation energy 0.13 eV per formula unit


## Relaxed crystal structures (±0.03 eV/atom)

### Cs3Y2Cl9
Space group R-3c (No. 167), 84 atoms in the conventional cell
Cell: a = 12.891 Å, c = 18.071 Å
Cs ×18 at 0.6719 0.0052 0.9167; neighbours 12 Cl at 3.63–3.78 Å
Y ×12 at 0.0000 0.0000 0.3529; neighbours 6 Cl at 2.54–2.73 Å
Cl ×18 at 0.8454 0.0000 0.7500; neighbours 2 Y at 2.73 Å, 4 Cs at 3.77 Å
Cl ×36 at 0.8201 0.8268 0.9151; neighbours 1 Y at 2.54 Å, 4 Cs at 3.63–3.74 Å
Volume 433.4 Å³ per formula unit, formation energy -2.589 eV/atom

---

### TiVO3
Space group R-3 (No. 148), 30 atoms in the conventional cell
Cell: a = 5.041 Å, c = 13.959 Å
Ti ×6 at 0.6667 0.3333 0.1855; neighbours 6 O at 1.89–2.08 Å, 1 V at 2.76 Å
V ×6 at 0.3333 0.6667 0.3211; neighbours 6 O at 2.08 Å, 1 Ti at 2.76 Å
O ×18 at 0.3162 0.3015 0.2464; neighbours 2 Ti at 1.89–2.08 Å, 2 V at 2.08 Å
Volume 51.2 Å³ per formula unit, formation energy -2.882 eV/atom

---

### Fe3O2F4
Space group P2_1/c (No. 14), 18 atoms in the conventional cell
Cell: a = 4.670 Å, b = 4.691 Å, c = 10.241 Å, β = 116.41 °
Fe ×4 at 0.2827 0.4743 0.8231; neighbours 2 O at 1.86–1.88 Å, 4 F at 2.02–2.08 Å
Fe ×2 at 0.0000 0.5000 0.5000; neighbours 2 O at 1.96 Å, 4 F at 2.09–2.16 Å
O ×4 at 0.0299 0.3222 0.3329; neighbours 3 Fe at 1.86–1.96 Å
F ×4 at 0.3842 0.2733 0.6739; neighbours 3 Fe at 2.02–2.16 Å
F ×4 at 0.6862 0.3188 0.9985; neighbours 3 Fe at 2.02–2.09 Å
Volume 100.5 Å³ per formula unit, formation energy -2.189 eV/atom